## Polymorphs of LiAlSiO4 (computed, machine-learned potential, ±5 kJ/mol)

A) P6_222, 88.4 Å³ per formula unit, relative energy 26.6 kJ/mol; a = 5.285 Å, c = 10.967 Å
   Li: 4 O at 2.04 Å
   Al: 4 O at 1.73 Å
   Si: 4 O at 1.62 Å
   O: 1 Si at 1.62 Å, 1 Al at 1.73 Å, 1 Li at 2.04 Å
B) P6_422, 89.2 Å³ per formula unit, relative energy 19.0 kJ/mol; a = 5.226 Å, c = 11.315 Å
   Li: 4 O at 2.01 Å
   Al: 4 O at 1.73 Å
   Si: 4 O at 1.61 Å
   O: 1 Si at 1.61 Å, 1 Al at 1.73 Å, 1 Li at 2.01 Å
C) Pna2_1, 79.9 Å³ per formula unit, relative energy 25.0 kJ/mol; a = 9.926 Å, b = 6.561 Å, c = 4.905 Å
   Li: 4 O at 1.98–2.07 Å
   Al: 4 O at 1.75–1.77 Å
   Si: 4 O at 1.62 Å
   O: 1 Si at 1.62 Å, 1 Al at 1.75–1.77 Å, 1 Li at 1.98–2.07 Å
D) P2, 88.3 Å³ per formula unit, relative energy 32.7 kJ/mol; a = 5.233 Å, b = 11.124 Å, c = 5.243 Å, β = 119.8 °
   Li: 4 O at 1.93–2.04 Å
   Al: 4 O at 1.73–1.76 Å
   Si: 4 O at 1.61 Å
   O: 0 to 2 Si at 1.61 Å, 0 to 2 Al at 1.73–1.76 Å, 0 to 2 Li at 1.93–2.04 Å
E) P6_222, 89.2 Å³ per formula unit, relative energy 19.0 kJ/mol; a = 5.227 Å, c = 11.310 Å
   Li: 4 O at 2.01 Å
   Al: 4 O at 1.73 Å
   Si: 4 O at 1.61 Å
   O: 1 Si at 1.61 Å, 1 Al at 1.73 Å, 1 Li at 2.01 Å
F) Pc, 79.7 Å³ per formula unit, relative energy 20.5 kJ/mol; a = 8.049 Å, b = 5.084 Å, c = 8.124 Å, β = 106.4 °
   Li: 4 O at 1.93–2.09 Å
   Al: 4 O at 1.72–1.77 Å
   Si: 4 O at 1.61–1.63 Å
   O: 1 Si at 1.61–1.63 Å, 1 Al at 1.72–1.77 Å, 1 Li at 1.93–2.09 Å
G) R3, 77.6 Å³ per formula unit, relative energy 0.0 kJ/mol; a = 13.421 Å, c = 8.957 Å
   Li: 4 O at 1.93–1.99 Å
   Al: 4 O at 1.74–1.77 Å
   Si: 4 O at 1.61–1.63 Å
   O: 1 Si at 1.61–1.63 Å, 1 Al at 1.74–1.77 Å, 1 Li at 1.93–1.99 Å
H) P6_422, 88.6 Å³ per formula unit, relative energy 17.1 kJ/mol; a = 10.448 Å, c = 11.245 Å
   Li: 4 O at 1.98–2.03 Å
   Al: 4 O at 1.73–1.74 Å
   Si: 4 O at 1.61 Å
   O: 1 Si at 1.61 Å, 1 Al at 1.73–1.74 Å, 1 Li at 1.98–2.03 Å

---

## Polymorphs of LiAsSe2 (±3 kJ/mol)

A) P2_1, 85.9 Å³ per formula unit, energy above the lowest 3.0 kJ/mol
   Li: 6 Se at 2.75–2.84 Å
   As: 3 Se at 2.33–2.50 Å
   Se: 2 As at 2.46–2.50 Å, 2 Li at 2.80–2.84 Å
   Se: 1 As at 2.33 Å, 4 Li at 2.75–2.81 Å
B) Cc, 86.6 Å³ per formula unit, energy above the lowest 0.0 kJ/mol
   Li: 6 Se at 2.74–2.94 Å
   As: 3 Se at 2.33–2.48 Å
   Se: 2 As at 2.46–2.48 Å, 2 Li at 2.74–2.94 Å
   Se: 1 As at 2.33 Å, 4 Li at 2.75–2.80 Å
C) Pm, 84.3 Å³ per formula unit, energy above the lowest 0.9 kJ/mol
   Li: 6 Se at 2.71–2.97 Å
   As: 3 Se at 2.33–2.51 Å
   Se: 2 As at 2.51 Å, 2 Li at 2.72–2.97 Å
   Se: 1 As at 2.33 Å, 4 Li at 2.71–2.75 Å